## Relaxed crystal structure (computed, ±1.2 kcal/mol per atom)

CuH2Se2O6
Space group P2_1/c (No. 14), 22 atoms in the conventional cell
Cell: a = 5.748 Å, b = 7.324 Å, c = 8.302 Å, β = 129.85 °
Cu ×2; neighbours 6 O at 1.95–2.46 Å
H ×4; neighbours 1 O at 1.00 Å
Se ×4; neighbours 3 O at 1.67–1.77 Å
O ×4; neighbours 1 Se at 1.69 Å, 1 Cu at 1.96 Å
O ×4; neighbours 1 Se at 1.67 Å, 1 Cu at 1.95 Å
O ×4; neighbours 1 H at 1.00 Å, 1 Se at 1.77 Å, 1 Cu at 2.46 Å
Volume 134.2 Å³ per formula unit, formation energy -243 kcal/mol